# Average Li voltages between lowest structures, 0 K (calculated, from a machine-learned potential, ±0.13 V)

composition without Li: NiMnO4, NiMn3O8
step: LiNiMnO4 to Li2NiMnO4, Li2NiMn3O8 to Li4NiMn3O8
Li per unit of it: 1 to 2, 2 to 4
voltage against Li metal (V): 3.34, 2.70

# Li2NiMn3O8 polymorphs (±7 meV/atom)

A) P6_3mc, 131.3 Å³ per formula unit, energy above the lowest 42 meV/atom
   Li: 4 O at 1.75–2.04 Å
   Mn: 6 O at 1.90 Å, 2 Mn at 2.80 Å
   Ni: 6 O at 2.04–2.10 Å
   O: 1 Li at 1.75–2.04 Å, 2 to 3 Mn at 1.90 Å, 0 to 1 Ni at 2.04–2.10 Å

B) P2_12_12_1, 134.1 Å³ per formula unit, energy above the lowest 49 meV/atom
   Li: 4 to 6 O at 1.93–2.10 Å
   Mn: 6 O at 1.84–1.97 Å, 2 Mn at 2.81 Å
   Ni: 4 O at 1.92–1.95 Å
   O: 2 to 3 Mn at 1.84–1.97 Å, 0 to 2 Li at 1.93–2.10 Å, 0 to 1 Ni at 1.92–1.95 Å

C) R3m, 134.2 Å³ per formula unit, energy above the lowest 78 meV/atom
   Li: 4 to 6 O at 1.90–2.07 Å
   Mn: 6 O at 1.86–1.95 Å, 2 Mn at 2.81 Å
   Ni: 4 O at 1.90–2.04 Å
   O: 2 to 3 Mn at 1.86–1.95 Å, 0 to 2 Li at 1.90–2.07 Å, 0 to 1 Ni at 1.90–2.04 Å

D) R-3m, 134.6 Å³ per formula unit, energy above the lowest 15 meV/atom
   Li: 4 O at 1.91–2.05 Å
   Mn: 6 O at 1.89–1.93 Å
   Ni: 6 O at 2.03 Å
   O: 2 to 3 Mn at 1.89–1.93 Å, 1 Li at 1.91–2.05 Å, 0 to 1 Ni at 2.03 Å

E) P4_332, 134.3 Å³ per formula unit, energy above the lowest 0 meV/atom
   Li: 4 O at 1.94 Å
   Mn: 6 O at 1.87–1.93 Å
   Ni: 6 O at 2.05 Å
   O: 2 to 3 Mn at 1.87–1.93 Å, 1 Li at 1.94 Å, 0 to 1 Ni at 2.05 Å

F) P2_13, 134.2 Å³ per formula unit, energy above the lowest 49 meV/atom
   Li: 4 to 6 O at 1.94–2.07 Å
   Mn: 6 O at 1.84–1.97 Å, 2 Mn at 2.82 Å
   Ni: 4 O at 1.93–1.95 Å
   O: 2 to 3 Mn at 1.84–1.97 Å, 0 to 2 Li at 1.94–2.07 Å, 0 to 1 Ni at 1.93–1.95 Å

G) C2/m, 135.9 Å³ per formula unit, energy above the lowest 80 meV/atom
   Li: 6 O at 2.06–2.18 Å
   Mn: 6 O at 1.88–1.94 Å
   Ni: 6 O at 2.02 Å
   O: 2 to 3 Mn at 1.88–1.94 Å, 0 to 1 Ni at 2.02 Å, 1 to 2 Li at 2.06–2.18 Å

# MgNiMn3O8 polymorphs (±8 kJ/mol)

A) R-3m, 137.3 Å³ per formula unit, relative energy 0.0 kJ/mol
   Mg: 6 O at 2.05 Å
   Mn: 6 O at 1.90–1.93 Å
   Ni: 6 O at 2.07 Å
   O: 2 to 3 Mn at 1.90–1.93 Å, 0 to 1 Mg at 2.05 Å, 0 to 1 Ni at 2.07 Å
B) P-1, 136.8 Å³ per formula unit, relative energy 78.9 kJ/mol
   Mg: 6 O at 2.03–2.13 Å
   Mn: 6 O at 1.89–2.25 Å
   Ni: 6 O at 1.89–2.05 Å
   O: 0 to 1 Ni at 1.89–2.05 Å, 2 to 3 Mn at 1.89–2.25 Å, 0 to 1 Mg at 2.03–2.13 Å

# MgNi2Mn4O12 polymorphs (±3 kcal/mol)

1) P1, 198.0 Å³ per formula unit, relative energy 1.8 kcal/mol; a = 4.886 Å, b = 4.943 Å, c = 9.636 Å, α = 78.2 °, β = 85.0 °, γ = 60.4 °
   Mg: 6 O at 2.12–2.13 Å
   Mn: 6 O at 1.84–1.99 Å, 1 Mn at 2.81 Å
   Ni: 6 O at 1.87–2.13 Å
   O: 1 Ni at 1.87–2.13 Å, 2 Mn at 1.84–1.99 Å, 0 to 1 Mg at 2.12–2.13 Å
2) P1, 195.1 Å³ per formula unit, relative energy 0.0 kcal/mol; a = 4.888 Å, b = 4.928 Å, c = 9.483 Å, α = 96.1 °, β = 95.2 °, γ = 119.5 °
   Mg: 6 O at 2.08–2.13 Å
   Mn: 6 O at 1.85–1.98 Å, 1 Mn at 2.80 Å
   Ni: 6 O at 1.87–2.12 Å
   O: 1 Ni at 1.87–2.12 Å, 2 Mn at 1.85–1.98 Å, 0 to 1 Mg at 2.08–2.13 Å